Crystal structures (calculated, ±5 kJ/mol per atom)

### Nb3Fe
Space group I4/mmm (No. 139), 8 atoms in the conventional cell
Cell: a = 3.801 Å, c = 9.189 Å
Nb ×2 at 0.0000 0.0000 0.5000; neighbours 4 Fe at 2.69 Å, 12 Nb at 2.98–3.80 Å
Nb ×4 at 0.0000 0.5000 0.2500; neighbours 12 Nb at 2.69–3.80 Å, 4 Fe at 2.98 Å
Fe ×2 at 0.5000 0.5000 0.5000; neighbours 12 Nb at 2.69–2.98 Å
Volume 66.4 Å³ per formula unit, formation energy 71 kJ/mol

### Sr5In2Bi6
Space group Pbam (No. 55), 26 atoms in the conventional cell
Cell: a = 7.819 Å, b = 24.362 Å, c = 4.723 Å
Sr ×2 at 0.0000 0.5000 0.0000; neighbours 6 Bi at 3.33 Å, 4 In at 4.01 Å, 6 Sr at 4.26–4.72 Å
Sr ×4 at 0.7755 0.7446 0.0000; neighbours 6 Bi at 3.39–3.42 Å, 2 In at 3.85 Å, 6 Sr at 3.92–4.72 Å
Sr ×4 at 0.9702 0.9118 0.0000; neighbours 7 Bi at 3.41–3.63 Å, 2 In at 3.74 Å, 7 Sr at 4.26–4.72 Å
In ×4 at 0.1734 0.3791 0.5000; neighbours 4 Bi at 2.94–3.06 Å, 6 Sr at 3.74–4.01 Å
Bi ×4 at 0.5464 0.8641 0.0000; neighbours 2 In at 2.94 Å, 4 Sr at 3.33–3.51 Å
Bi ×4 at 0.6990 0.5020 0.5000; neighbours 1 In at 3.06 Å, 1 Bi at 3.11 Å, 6 Sr at 3.33–3.63 Å
Bi ×4 at 0.9867 0.1882 0.5000; neighbours 1 In at 2.95 Å, 6 Sr at 3.41 Å
Volume 449.8 Å³ per formula unit, formation energy -1044 kJ/mol

### HoIrSn
Space group P-62m (No. 189), 9 atoms in the conventional cell
Cell: a = 7.384 Å, c = 3.881 Å
Ho ×3 at 0.4047 0.4047 0.0000; neighbours 5 Ir at 2.97–2.99 Å, 6 Sn at 3.14–3.26 Å, 6 Ho at 3.88 Å
Sn ×3 at 0.7398 0.7398 0.5000; neighbours 4 Ir at 2.73–2.77 Å, 6 Ho at 3.14–3.26 Å, 2 Sn at 3.33 Å
Ir ×2 at 0.6667 0.3333 0.5000; neighbours 3 Sn at 2.77 Å, 6 Ho at 2.97 Å
Ir ×1 at 0.0000 0.0000 0.0000; neighbours 6 Sn at 2.73 Å, 3 Ho at 2.99 Å
Volume 61.1 Å³ per formula unit, formation energy -271 kJ/mol
Same arrangement of atoms: MgLaAu, MgTbAu, TmNiIn, MgGdAu

### MgYRh2
Space group Fm-3m (No. 225), 16 atoms in the conventional cell
Cell: a = 6.497 Å
Y ×4 at 0.0000 0.5000 0.0000; neighbours 8 Rh at 2.81 Å, 6 Mg at 3.25 Å, 12 Y at 4.59 Å
Mg ×4 at 0.0000 0.0000 0.0000; neighbours 8 Rh at 2.81 Å, 6 Y at 3.25 Å
Rh ×8 at 0.2500 0.7500 0.2500; neighbours 4 Mg at 2.81 Å, 4 Y at 2.81 Å, 6 Rh at 3.25 Å
Volume 68.6 Å³ per formula unit, formation energy -255 kJ/mol
Same arrangement of atoms: PaMn2Al, PmCu2Zn, LuRh2Cd, NdAg2Tl

### LaYbPd2
Space group Fm-3m (No. 225), 16 atoms in the conventional cell
Cell: a = 7.118 Å
La ×4 at 0.5000 0.0000 0.0000; neighbours 8 Pd at 3.08 Å, 6 Yb at 3.56 Å, 12 La at 5.03 Å
Yb ×4 at 0.0000 0.0000 0.0000; neighbours 8 Pd at 3.08 Å, 6 La at 3.56 Å
Pd ×8 at 0.2500 0.7500 0.7500; neighbours 4 La at 3.08 Å, 4 Yb at 3.08 Å
Volume 90.2 Å³ per formula unit, formation energy -292 kJ/mol
Same arrangement of atoms: AcAg2Pb, LaEuPt2, PaAu2Sn

### TiF3
Space group C2/c (No. 15), 16 atoms in the conventional cell
Cell: a = 9.642 Å, b = 5.534 Å, c = 5.543 Å, β = 125.05 °
Ti ×4 at 0.2500 0.2500 0.5000; neighbours 6 F at 1.91–2.01 Å
F ×4 at 0.0000 0.2447 0.2500; neighbours 2 Ti at 1.97 Å
F ×8 at 0.7526 0.4956 0.7605; neighbours 2 Ti at 1.91–2.01 Å
Volume 60.5 Å³ per formula unit, formation energy -1385 kJ/mol